# Relaxed crystal structures (computed, machine-learned potential, ±3 kJ/mol per atom)

Sr2HoRuO6
Space group P2_1/c (No. 14), 20 atoms in the conventional cell
Cell: a = 5.738 Å, b = 5.770 Å, c = 9.921 Å, β = 125.01 °
Sr ×4; neighbours 10 O at 2.52–3.25 Å
Ho ×2; neighbours 6 O at 2.20 Å
Ru ×2; neighbours 6 O at 1.95 Å
O ×4; neighbours 1 Ru at 1.95 Å, 1 Ho at 2.20 Å, 4 Sr at 2.52–3.25 Å
O ×4; neighbours 1 Ru at 1.95 Å, 1 Ho at 2.21 Å, 3 Sr at 2.54–2.84 Å
O ×4; neighbours 1 Ru at 1.95 Å, 1 Ho at 2.20 Å, 3 Sr at 2.54–2.88 Å
Volume 134.5 Å³ per formula unit, formation energy -2620 kJ/mol

HoSO
Space group Cmce (No. 64), 24 atoms in the conventional cell
Cell: a = 12.242 Å, b = 5.625 Å, c = 5.617 Å
Ho ×8; neighbours 4 O at 2.23–2.28 Å, 4 S at 2.97 Å
S ×8; neighbours 1 S at 2.08 Å, 4 Ho at 2.97 Å
O ×8; neighbours 4 Ho at 2.23–2.28 Å
Volume 48.4 Å³ per formula unit, formation energy -851 kJ/mol

Ho2SiSO4
Space group Pbcm (No. 57), 32 atoms in the conventional cell
Cell: a = 6.037 Å, b = 6.883 Å, c = 10.592 Å
Ho ×4; neighbours 6 O at 2.29–2.44 Å, 2 S at 2.83 Å
Ho ×4; neighbours 6 O at 2.38–2.48 Å, 2 S at 2.69–2.77 Å
Si ×4; neighbours 4 O at 1.62 Å
S ×4; neighbours 4 Ho at 2.69–2.83 Å
O ×8; neighbours 1 Si at 1.62 Å, 3 Ho at 2.29–2.48 Å
O ×8; neighbours 1 Si at 1.63 Å, 3 Ho at 2.38–2.44 Å
Volume 110.0 Å³ per formula unit, formation energy -2638 kJ/mol